## Crystal structures (computed, ±1.2 kcal/mol per atom)

MgCuMo2O7
Space group P-1 (No. 2), 66 atoms in the conventional cell
Cell: a = 8.695 Å, b = 9.391 Å, c = 11.001 Å, α = 100.82 °, β = 92.62 °, γ = 91.10 °
Mg ×2 at 0.4210 0.1566 0.5868; neighbours 6 O at 2.03–2.33 Å
Mg ×2 at 0.9218 0.4960 0.7553; neighbours 6 O at 2.04–2.15 Å
Mg ×2 at 0.4307 0.8409 0.9278; neighbours 6 O at 1.98–2.17 Å
Cu ×2 at 0.9357 0.8708 0.4262; neighbours 3 O at 1.88–2.34 Å
Cu ×2 at 0.4317 0.5349 0.2417; neighbours 4 O at 1.87–2.46 Å
Cu ×2 at 0.9408 0.1960 0.0733; neighbours 3 O at 1.90–2.12 Å
Mo ×2 at 0.2452 0.2329 0.2915; neighbours 5 O at 1.73–2.03 Å
Mo ×2 at 0.7273 0.1666 0.3833; neighbours 5 O at 1.74–2.31 Å
Mo ×2 at 0.2431 0.0965 0.8493; neighbours 5 O at 1.72–2.08 Å
Mo ×2 at 0.7736 0.1491 0.7926; neighbours 4 O at 1.74–1.80 Å
Mo ×2 at 0.2714 0.4904 0.9555; neighbours 4 O at 1.73–1.80 Å
Mo ×2 at 0.7456 0.5632 0.4521; neighbours 5 O at 1.72–2.02 Å
O ×2 at 0.7549 0.1747 0.9574; neighbours 1 Mo at 1.80 Å, 1 Cu at 2.00 Å, 1 Mg at 2.11 Å
O ×2 at 0.7600 0.9199 0.3303; neighbours 1 Cu at 1.93 Å, 2 Mo at 1.95–2.31 Å, 1 Mg at 2.04 Å
O ×2 at 0.8407 0.9723 0.7341; neighbours 2 Mo at 1.78–2.02 Å
O ×2 at 0.9087 0.4722 0.1033; neighbours 1 Mo at 1.73 Å, 1 Mg at 2.07 Å
O ×2 at 0.4297 0.9045 0.5486; neighbours 1 Mo at 1.77 Å, 2 Mg at 2.03–2.33 Å
O ×2 at 0.8996 0.2758 0.7480; neighbours 1 Mo at 1.75 Å, 1 Mg at 2.06 Å
O ×2 at 0.3054 0.3091 0.8811; neighbours 2 Mo at 1.78–2.02 Å
O ×2 at 0.0816 0.4511 0.6197; neighbours 1 Mo at 1.72 Å, 1 Mg at 2.08 Å
O ×2 at 0.7383 0.4962 0.8796; neighbours 1 Mo at 1.80 Å, 1 Cu at 1.93 Å, 1 Mg at 2.15 Å
O ×2 at 0.4174 0.0693 0.9384; neighbours 1 Mo at 1.82 Å, 2 Mg at 1.98–2.13 Å
O ×2 at 0.7501 0.5535 0.6296; neighbours 2 Mo at 1.97–2.03 Å, 1 Mg at 2.13 Å, 1 Cu at 2.41 Å
O ×2 at 0.4139 0.6082 0.9165; neighbours 1 Mo at 1.77 Å, 1 Mg at 2.17 Å, 1 Cu at 2.46 Å
O ×2 at 0.9283 0.8980 0.0783; neighbours 1 Mo at 1.72 Å, 1 Cu at 2.12 Å
O ×2 at 0.0696 0.2832 0.2122; neighbours 1 Mo at 1.84 Å, 1 Cu at 1.90 Å, 1 Mg at 2.04 Å
O ×2 at 0.3192 0.6462 0.5945; neighbours 2 Mo at 1.79–2.00 Å
O ×2 at 0.2557 0.2254 0.4675; neighbours 2 Mo at 1.95–2.02 Å, 1 Mg at 2.09 Å, 1 Cu at 2.34 Å
O ×2 at 0.4089 0.8403 0.2768; neighbours 1 Mo at 1.74 Å, 1 Mg at 2.05 Å
O ×2 at 0.0987 0.8321 0.5320; neighbours 1 Mo at 1.74 Å, 1 Cu at 1.88 Å
O ×2 at 0.5774 0.6194 0.3658; neighbours 1 Mo at 1.85 Å, 1 Cu at 1.87 Å, 1 Mg at 2.07 Å
O ×2 at 0.5880 0.7946 0.7890; neighbours 1 Mo at 1.73 Å, 1 Mg at 2.09 Å
O ×2 at 0.2592 0.8735 0.7894; neighbours 2 Mo at 1.88–2.08 Å, 1 Mg at 2.15 Å
Volume 146.8 Å³ per formula unit, formation energy -496 kcal/mol

Li3CoMn2O6
Space group P-1 (No. 2), 12 atoms in the conventional cell
Cell: a = 4.931 Å, b = 4.937 Å, c = 4.999 Å, α = 73.07 °, β = 78.99 °, γ = 63.62 °
Li ×2 at 0.6964 0.1310 0.5109; neighbours 5 O at 2.01–2.11 Å
Li ×1 at 0.0000 0.5000 0.5000; neighbours 6 O at 2.07–2.16 Å
Mn ×2 at 0.6691 0.6680 0.0024; neighbours 6 O at 1.91–2.22 Å
Co ×1 at 0.0000 0.0000 0.0000; neighbours 6 O at 1.92–1.96 Å
O ×2 at 0.9864 0.7600 0.7663; neighbours 2 Mn at 1.91–2.20 Å, 1 Co at 1.92 Å, 3 Li at 2.01–2.08 Å
O ×2 at 0.6890 0.3802 0.7940; neighbours 2 Mn at 1.94 Å, 1 Co at 1.96 Å, 2 Li at 2.07–2.11 Å
O ×2 at 0.3186 0.0950 0.7633; neighbours 2 Mn at 1.91–2.22 Å, 1 Co at 1.93 Å, 3 Li at 2.03–2.16 Å
Volume 104.0 Å³ per formula unit, formation energy -561 kcal/mol

CeNi3Ga2
Space group P-62m (No. 189), 18 atoms in the conventional cell
Cell: a = 8.835 Å, c = 4.105 Å
Ce ×2 at 0.6667 0.3333 0.0000; neighbours 9 Ni at 3.05–3.15 Å, 9 Ga at 3.24–3.28 Å, 2 Ce at 4.10 Å
Ce ×1 at 0.0000 0.0000 0.5000; neighbours 12 Ni at 2.85–3.29 Å, 6 Ga at 3.18 Å, 2 Ce at 4.10 Å
Ga ×3 at 0.4757 0.4757 0.5000; neighbours 6 Ni at 2.38–2.62 Å, 2 Ga at 3.01 Å, 4 Ce at 3.28 Å
Ga ×3 at 0.7255 0.7255 0.0000; neighbours 6 Ni at 2.43–2.50 Å, 2 Ga at 3.01 Å, 4 Ce at 3.18–3.24 Å
Ni ×6 at 0.8300 0.2025 0.5000; neighbours 4 Ga at 2.38–2.46 Å, 4 Ni at 2.58–3.10 Å, 3 Ce at 2.85–3.05 Å
Ni ×3 at 0.2906 0.2906 0.0000; neighbours 4 Ga at 2.50–2.62 Å, 4 Ni at 2.58 Å, 4 Ce at 3.15–3.29 Å
Volume 92.5 Å³ per formula unit, formation energy -83 kcal/mol

MgMn2Fe2P4O16
Space group Pm (No. 6), 25 atoms in the conventional cell
Cell: a = 4.931 Å, b = 5.855 Å, c = 9.807 Å, β = 92.56 °
Mg ×1 at 0.9334 0.0000 0.0680; neighbours 4 O at 1.94–2.05 Å
Mn ×1 at 0.4243 0.5000 0.7716; neighbours 6 O at 1.84–2.23 Å
Mn ×1 at 0.9247 0.0000 0.7105; neighbours 6 O at 2.03–2.36 Å
Fe ×1 at 0.0726 0.5000 0.2841; neighbours 6 O at 1.92–2.22 Å
Fe ×1 at 0.5280 0.0000 0.2485; neighbours 6 O at 1.89–2.36 Å
P ×1 at 0.3989 0.0000 0.9050; neighbours 4 O at 1.52–1.56 Å
P ×1 at 0.8673 0.5000 0.5923; neighbours 4 O at 1.54 Å
P ×1 at 0.1074 0.0000 0.4135; neighbours 4 O at 1.48–1.58 Å
P ×1 at 0.6243 0.5000 0.0879; neighbours 4 O at 1.50–1.58 Å
O ×1 at 0.6549 0.5000 0.9348; neighbours 1 P at 1.52 Å, 1 Mn at 1.92 Å
O ×1 at 0.7069 0.0000 0.9007; neighbours 1 P at 1.52 Å, 1 Mg at 1.94 Å, 1 Mn at 2.19 Å
O ×2 at 0.2604 0.7931 0.8366; neighbours 1 P at 1.53 Å, 2 Mn at 2.01–2.36 Å
O ×2 at 0.7218 0.2979 0.6574; neighbours 1 P at 1.54 Å, 2 Mn at 2.07–2.23 Å
O ×1 at 0.1755 0.5000 0.6254; neighbours 1 P at 1.54 Å, 1 Mn at 1.84 Å
O ×1 at 0.1950 0.0000 0.5600; neighbours 1 P at 1.48 Å, 1 Mn at 2.03 Å
O ×1 at 0.8399 0.5000 0.4357; neighbours 1 P at 1.54 Å, 1 Fe at 1.92 Å
O ×1 at 0.8040 0.0000 0.3880; neighbours 1 P at 1.51 Å, 1 Fe at 1.89 Å
O ×2 at 0.2357 0.7957 0.3332; neighbours 1 P at 1.58 Å, 2 Fe at 1.96–2.07 Å
O ×2 at 0.7880 0.2924 0.1528; neighbours 1 P at 1.58 Å, 1 Mg at 2.05 Å, 2 Fe at 2.22–2.36 Å
O ×1 at 0.3354 0.5000 0.1311; neighbours 1 P at 1.50 Å, 1 Fe at 2.03 Å
O ×1 at 0.3255 0.0000 0.0580; neighbours 1 P at 1.56 Å, 1 Mg at 1.94 Å, 1 Fe at 2.08 Å
Volume 282.9 Å³ per formula unit, formation energy -1366 kcal/mol

Cu2MnZrSe4
Space group P1 (No. 1), 8 atoms in the conventional cell
Cell: a = 5.373 Å, b = 5.421 Å, c = 6.761 Å, α = 113.03 °, β = 112.34 °, γ = 90.75 °
Zr ×1 at 0.5565 0.9500 0.0010; neighbours 6 Se at 2.58–2.86 Å
Mn ×1 at 0.2720 0.1495 0.4726; neighbours 6 Se at 2.67–2.78 Å
Cu ×1 at 0.9407 0.6097 0.1561; neighbours 4 Se at 2.38–3.13 Å
Cu ×1 at 0.6368 0.4911 0.3708; neighbours 3 Se at 2.38–2.43 Å
Se ×1 at 0.7628 0.1149 0.4611; neighbours 2 Cu at 2.38–3.13 Å, 1 Zr at 2.62 Å, 2 Mn at 2.67–2.71 Å
Se ×1 at 0.3000 0.6642 0.5214; neighbours 2 Cu at 2.39–2.43 Å, 2 Mn at 2.67–2.78 Å, 1 Zr at 2.73 Å
Se ×1 at 0.4663 0.4071 0.9580; neighbours 2 Cu at 2.38–2.43 Å, 2 Zr at 2.64–2.86 Å, 1 Mn at 2.75 Å
Se ×1 at 0.0328 0.9159 0.9948; neighbours 1 Cu at 2.45 Å, 2 Zr at 2.58–2.80 Å, 1 Mn at 2.70 Å
Volume 164.6 Å³ per formula unit, formation energy -149 kcal/mol

Ho4Rh
Space group Fd-3m (No. 227), 40 atoms in the conventional cell, origin choice 2
Cell: a = 10.611 Å
Ho ×32 at 0.2636 0.2636 0.2636; neighbours 1 Rh at 2.55 Å, 12 Ho at 3.34–4.16 Å
Rh ×8 at 0.3750 0.8750 0.3750; neighbours 4 Ho at 2.55 Å
Volume 149.3 Å³ per formula unit, formation energy 14 kcal/mol